Relaxed crystal structures (computed, from a machine-learned potential, ±0.05 eV per atom)

MgCuTiP3O12
Space group R3c (No. 161), 108 atoms in the conventional cell
Cell: a = 8.450 Å, c = 20.270 Å
Mg ×6; neighbours 6 O at 2.09–2.14 Å
Ti ×6; neighbours 6 O at 1.85–2.03 Å
Cu ×6; neighbours 6 O at 1.90–1.98 Å
P ×18; neighbours 4 O at 1.50–1.55 Å
O ×18; neighbours 1 P at 1.50 Å, 1 Cu at 1.90 Å
O ×18; neighbours 1 P at 1.55 Å, 1 Ti at 2.03 Å, 1 Mg at 2.14 Å
O ×18; neighbours 1 P at 1.53 Å, 1 Cu at 1.98 Å, 1 Mg at 2.09 Å
O ×18; neighbours 1 P at 1.54 Å, 1 Ti at 1.85 Å
Volume 208.9 Å³ per formula unit, formation energy -43.80 eV per formula unit

YbB2C
Space group P4_2/mbc (No. 135), 32 atoms in the conventional cell
Cell: a = 6.722 Å, c = 7.211 Å
Yb ×8; neighbours 4 C at 2.54–2.56 Å, 10 B at 2.58–2.72 Å, 7 Yb at 3.46–3.62 Å
B ×8; neighbours 1 C at 1.58 Å, 2 B at 1.73–1.81 Å, 6 Yb at 2.70–2.72 Å
B ×8; neighbours 2 C at 1.61 Å, 1 B at 1.73 Å, 4 Yb at 2.58–2.60 Å
C ×8; neighbours 3 B at 1.58–1.62 Å, 4 Yb at 2.54–2.56 Å
Volume 40.7 Å³ per formula unit, formation energy -1.94 eV per formula unit

KHS
Space group R3m (No. 160), 9 atoms in the conventional cell
Cell: a = 4.899 Å, c = 9.678 Å
K ×3; neighbours 6 S at 3.24–3.27 Å
H ×3; neighbours 1 S at 1.34 Å
S ×3; neighbours 1 H at 1.34 Å, 6 K at 3.24–3.27 Å
Volume 67.1 Å³ per formula unit, formation energy -2.76 eV per formula unit

Relaxed crystal structure (±0.05 eV/atom)

### HfIrAl
Space group Amm2 (No. 38), 24 atoms in the conventional cell
Cell: a = 8.176 Å, b = 5.298 Å, c = 9.097 Å
Hf ×4 at 0.7921 0.0000 0.6656
Hf ×4 at 0.6789 0.0000 0.3291
Al ×4 at 0.7457 0.0000 0.0056
Al ×4 at 0.0000 0.7582 0.4139
Ir ×2 at 0.0000 0.0000 0.1704
Ir ×4 at 0.5000 0.2473 0.5840
Ir ×2 at 0.5000 0.0000 0.8330
Volume 49.3 Å³ per formula unit, formation energy -0.815 eV/atom